## Reactions of solids, 0 K (computed)

3 MgTe + 2 GdCl3 -> 3 MgCl2 + Gd2Te3   -0.70 ± 0.4 eV
4 LaI3 + 3 HfCl4 -> 4 LaCl3 + 3 HfI4   -0.92 ± 0.2 eV
3 Li2O + Ga2Se3 -> 3 Li2Se + Ga2O3   -2.07 ± 0.4 eV
2 LiBr + MgTe -> Li2Te + MgBr2   0.39 ± 0.18 eV
3 Li2Se + Sc2Te3 -> 3 Li2Te + Sc2Se3   -0.42 ± 0.4 eV
3 Na2S + 2 GaF3 -> 6 NaF + Ga2S3   -5.09 ± 0.4 eV
3 CdCl2 + Sc2O3 -> 3 CdO + 2 ScCl3   4.49 ± 0.2 eV
2 Al2O3 + 3 HfF4 -> 4 AlF3 + 3 HfO2   -2.42 ± 0.4 eV
BeTe + ZnS -> BeS + ZnTe   -0.68 ± 0.12 eV
3 ZnCl2 + 2 LaN -> Zn3N2 + 2 LaCl3   -3.83 ± 0.4 eV